Crystal structure (calculated, ±0.03 eV/atom)

### Co2S3O12
Space group P2_1/c (No. 14), 68 atoms in the conventional cell
Cell: a = 8.147 Å, b = 8.449 Å, c = 13.963 Å, β = 124.68 °
Co ×4 at 0.1350 0.0338 0.8870; neighbours 6 O at 1.91–2.04 Å
Co ×4 at 0.6290 0.9686 0.3823; neighbours 6 O at 1.95–1.98 Å
S ×4 at 0.9543 0.2463 0.4941; neighbours 4 O at 1.46–1.47 Å
S ×4 at 0.2431 0.3781 0.8483; neighbours 4 O at 1.45–1.48 Å
S ×4 at 0.5352 0.1188 0.1448; neighbours 4 O at 1.46 Å
O ×4 at 0.8863 0.8688 0.4393; neighbours 1 S at 1.46 Å, 1 Co at 1.96 Å
O ×4 at 0.3410 0.8829 0.9009; neighbours 1 S at 1.47 Å, 1 Co at 2.03 Å
O ×4 at 0.0479 0.6895 0.6043; neighbours 1 S at 1.47 Å, 1 Co at 2.04 Å
O ×4 at 0.6258 0.5831 0.1888; neighbours 1 S at 1.47 Å, 1 Co at 1.97 Å
O ×4 at 0.9850 0.3719 0.5756; neighbours 1 S at 1.47 Å, 1 Co at 1.92 Å
O ×4 at 0.2015 0.2059 0.8265; neighbours 1 S at 1.48 Å, 1 Co at 1.91 Å
O ×4 at 0.3434 0.4092 0.9721; neighbours 1 S at 1.45 Å, 1 Co at 1.98 Å
O ×4 at 0.6196 0.0067 0.2415; neighbours 1 S at 1.46 Å, 1 Co at 1.95 Å
O ×4 at 0.5339 0.2784 0.1870; neighbours 1 S at 1.47 Å, 1 Co at 1.95 Å
O ×4 at 0.7602 0.1713 0.4494; neighbours 1 S at 1.47 Å, 1 Co at 1.95 Å
O ×4 at 0.0573 0.4690 0.7812; neighbours 1 S at 1.46 Å, 1 Co at 2.02 Å
O ×4 at 0.3281 0.0743 0.0543; neighbours 1 S at 1.47 Å, 1 Co at 1.97 Å
Volume 197.6 Å³ per formula unit, formation energy -1.369 eV/atom